Crystal structures (calculated, ±1.2 kcal/mol per atom)

### Pb3Mo3P5O23
Space group Pnma (No. 62), 136 atoms in the conventional cell
Cell: a = 14.272 Å, b = 15.661 Å, c = 8.075 Å
Mo ×4 at 0.6539 0.7500 0.9423; neighbours 6 O at 1.68–2.10 Å
Mo ×8 at 0.1517 0.4169 0.5050; neighbours 6 O at 1.67–2.27 Å
P ×8 at 0.6446 0.9278 0.7133; neighbours 4 O at 1.52 Å
P ×8 at 0.4373 0.4051 0.8218; neighbours 4 O at 1.53 Å
P ×4 at 0.4326 0.7500 0.7980; neighbours 4 O at 1.50–1.56 Å
Pb ×8 at 0.9029 0.9168 0.9564; neighbours 7 O at 2.37–2.94 Å
Pb ×4 at 0.3921 0.2500 0.5474; neighbours 7 O at 2.38–3.07 Å
O ×8 at 0.2183 0.9447 0.9209; neighbours 1 P at 1.53 Å, 1 Mo at 2.02 Å, 1 Pb at 2.94 Å
O ×8 at 0.3584 0.1683 0.2524; neighbours 1 P at 1.53 Å, 1 Mo at 2.04 Å, 1 Pb at 2.75 Å
O ×8 at 0.0160 0.0842 0.5512; neighbours 1 P at 1.53 Å, 1 Mo at 1.97 Å
O ×8 at 0.1298 0.1689 0.3181; neighbours 1 P at 1.56 Å, 1 Mo at 2.05 Å, 1 Pb at 2.63 Å
O ×8 at 0.8282 0.0260 0.3722; neighbours 1 P at 1.52 Å, 1 Mo at 2.00 Å
O ×4 at 0.0072 0.7500 0.5709; neighbours 1 P at 1.50 Å, 1 Mo at 2.10 Å
O ×8 at 0.3874 0.0088 0.7986; neighbours 1 P at 1.54 Å, 1 Mo at 2.27 Å, 1 Pb at 2.52 Å
O ×4 at 0.7290 0.2500 0.4579; neighbours 1 Mo at 1.68 Å
O ×8 at 0.4477 0.0403 0.3582; neighbours 1 P at 1.52 Å, 2 Pb at 2.37–2.53 Å
O ×8 at 0.9754 0.3687 0.8420; neighbours 1 P at 1.54 Å, 2 Pb at 2.38–2.50 Å
O ×8 at 0.1343 0.8389 0.3833; neighbours 1 P at 1.54 Å, 1 Mo at 2.00 Å, 1 Pb at 3.07 Å
O ×4 at 0.9681 0.7500 0.8815; neighbours 1 P at 1.54 Å, 3 Pb at 2.40–2.84 Å
O ×8 at 0.1861 0.1521 0.6499; neighbours 1 Mo at 1.67 Å
Volume 451.2 Å³ per formula unit, formation energy -1711 kcal/mol

### K2Hg3Ge2S8
Space group Aea2 (No. 41), 60 atoms in the conventional cell
Cell: a = 19.128 Å, b = 9.600 Å, c = 8.225 Å
K ×8 at 0.1161 0.2026 0.3459; neighbours 8 S at 3.17–3.67 Å
Hg ×8 at 0.2446 0.9561 0.6542; neighbours 4 S at 2.42–2.84 Å
Hg ×4 at 0.0000 0.0000 0.9857; neighbours 4 S at 2.35–3.16 Å
Ge ×8 at 0.1339 0.7120 0.3390; neighbours 4 S at 2.17–2.24 Å
S ×8 at 0.3679 0.9034 0.6866; neighbours 1 Ge at 2.22 Å, 2 Hg at 2.43–3.16 Å, 2 K at 3.17–3.42 Å
S ×8 at 0.1231 0.0189 0.6920; neighbours 1 Ge at 2.22 Å, 1 Hg at 2.42 Å, 2 K at 3.29–3.35 Å
S ×8 at 0.0366 0.7331 0.4883; neighbours 1 Ge at 2.24 Å, 1 Hg at 2.35 Å, 2 K at 3.21–3.32 Å
S ×8 at 0.2286 0.7084 0.4844; neighbours 1 Ge at 2.17 Å, 2 Hg at 2.78–2.84 Å, 2 K at 3.18–3.67 Å
Volume 377.6 Å³ per formula unit, formation energy -233 kcal/mol

### LiBC2O4F2
Space group Cmcm (No. 63), 40 atoms in the conventional cell
Cell: a = 6.217 Å, b = 11.355 Å, c = 6.245 Å
Li ×4 at 0.0000 0.9703 0.7500; neighbours 2 F at 1.98 Å, 4 O at 2.01–2.24 Å
B ×4 at 0.5000 0.9026 0.7500; neighbours 2 F at 1.37 Å, 2 O at 1.51 Å
C ×8 at 0.5000 0.7126 0.8721; neighbours 2 O at 1.21–1.29 Å, 1 C at 1.52 Å
O ×8 at 0.5000 0.6227 0.9765; neighbours 1 C at 1.21 Å, 2 Li at 2.01–2.24 Å
O ×8 at 0.5000 0.8204 0.9395; neighbours 1 C at 1.29 Å, 1 B at 1.51 Å
F ×8 at 0.3186 0.9709 0.7500; neighbours 1 B at 1.37 Å, 1 Li at 1.98 Å
Volume 110.2 Å³ per formula unit, formation energy -482 kcal/mol

### NaPrC2O6
Space group Pmc2_1 (No. 26), 20 atoms in the conventional cell
Cell: a = 5.094 Å, b = 6.334 Å, c = 7.067 Å
Na ×2 at 0.5000 0.9792 0.0296; neighbours 7 O at 2.29–2.53 Å
Pr ×2 at 0.0000 0.6337 0.3271; neighbours 10 O at 2.47–2.62 Å
C ×2 at 0.0000 0.0859 0.2449; neighbours 3 O at 1.28–1.29 Å
C ×2 at 0.5000 0.5337 0.9968; neighbours 3 O at 1.28 Å
O ×2 at 0.5000 0.6440 0.4107; neighbours 1 C at 1.28 Å, 1 Na at 2.53 Å, 2 Pr at 2.62 Å
O ×4 at 0.7863 0.9893 0.2819; neighbours 1 C at 1.28 Å, 2 Na at 2.29–2.30 Å, 1 Pr at 2.52 Å
O ×4 at 0.7211 0.6222 0.0336; neighbours 1 C at 1.28 Å, 2 Pr at 2.52–2.60 Å, 1 Na at 2.53 Å
O ×2 at 0.0000 0.7300 0.6661; neighbours 1 C at 1.29 Å, 2 Pr at 2.47–2.57 Å
Volume 114.0 Å³ per formula unit, formation energy -546 kcal/mol

### Ni3Cu
Space group R3m (No. 160), 12 atoms in the conventional cell
Cell: a = 2.480 Å, c = 24.499 Å
Cu ×3 at 0.6667 0.3333 0.5832; neighbours 6 Cu at 2.48 Å, 6 Ni at 2.52 Å
Ni ×3 at 0.6667 0.3333 0.3348; neighbours 9 Ni at 2.46 Å, 3 Cu at 2.53 Å
Ni ×3 at 0.0000 0.0000 0.4167; neighbours 12 Ni at 2.46–2.48 Å
Ni ×3 at 0.3333 0.6667 0.4985; neighbours 9 Ni at 2.46–2.48 Å, 3 Cu at 2.52 Å
Volume 43.5 Å³ per formula unit, formation energy 2 kcal/mol

### Mg3Au
Space group P6_3cm (No. 185), 24 atoms in the conventional cell
Cell: a = 8.031 Å, c = 8.438 Å
Mg ×6 at 0.3744 0.0000 0.9258; neighbours 4 Au at 2.79–3.19 Å, 9 Mg at 3.00–3.49 Å
Mg ×2 at 0.0000 0.0000 0.3200; neighbours 3 Au at 2.69 Å, 9 Mg at 3.03–3.17 Å
Mg ×4 at 0.3333 0.6667 0.2105; neighbours 3 Au at 2.72 Å, 9 Mg at 3.10–3.49 Å
Mg ×6 at 0.7173 0.0000 0.0816; neighbours 4 Au at 2.79–3.45 Å, 8 Mg at 3.00–3.17 Å
Au ×6 at 0.3281 0.0000 0.2535; neighbours 11 Mg at 2.69–3.45 Å
Volume 78.6 Å³ per formula unit, formation energy -35 kcal/mol
Same arrangement of atoms: Na3As, AuCd3, Mg3Pt, K3Bi

### Ba2TbTaO6
Space group Fm-3m (No. 225), 40 atoms in the conventional cell
Cell: a = 8.456 Å
Ba ×8 at 0.7500 0.7500 0.2500; neighbours 12 O at 2.99 Å
Tb ×4 at 0.5000 0.5000 0.5000; neighbours 6 O at 2.24 Å
Ta ×4 at 0.0000 0.5000 0.5000; neighbours 6 O at 1.99 Å
O ×24 at 0.2351 0.0000 0.0000; neighbours 1 Ta at 1.99 Å, 1 Tb at 2.24 Å, 4 Ba at 2.99 Å
Volume 151.1 Å³ per formula unit, formation energy -808 kcal/mol
Same arrangement of atoms: Ca2HfTiO6, Cs2NaGaF6, Rb2KMoF6, NaBa2ReO6

### TiPd
Space group P2_1/m (No. 11), 4 atoms in the conventional cell
Cell: a = 2.775 Å, b = 4.560 Å, c = 4.835 Å, β = 90.60 °
Ti ×2 at 0.5091 0.7500 0.2976; neighbours 8 Pd at 2.71–2.88 Å, 6 Ti at 2.78–3.67 Å
Pd ×2 at 0.9981 0.7500 0.8122; neighbours 8 Ti at 2.71–2.88 Å, 4 Pd at 2.78–2.91 Å
Volume 30.6 Å³ per formula unit, formation energy -26 kcal/mol

* * *

Crystal structures (±1.5 kcal/mol per atom)

### TmUTc2
Space group Fm-3m (No. 225), 16 atoms in the conventional cell
Cell: a = 6.706 Å
Tm ×4 at 0.0000 0.0000 0.0000; neighbours 8 Tc at 2.90 Å, 6 U at 3.35 Å, 12 Tm at 4.74 Å
U ×4 at 0.0000 0.5000 0.0000; neighbours 8 Tc at 2.90 Å, 6 Tm at 3.35 Å, 12 U at 4.74 Å
Tc ×8 at 0.7500 0.7500 0.2500; neighbours 4 Tm at 2.90 Å, 4 U at 2.90 Å, 6 Tc at 3.35 Å
Volume 75.4 Å³ per formula unit, formation energy -9 kcal/mol

### Mg14CoBi
Space group Amm2 (No. 38), 32 atoms in the conventional cell
Cell: a = 10.140 Å, b = 6.345 Å, c = 10.869 Å
Mg ×2 at 0.5000 0.5000 0.8337; neighbours 12 Mg at 3.14–3.18 Å
Mg ×2 at 0.5000 0.0000 0.8351; neighbours 12 Mg at 3.09–3.24 Å
Mg ×4 at 0.0000 0.2491 0.5869; neighbours 8 Mg at 3.04–3.18 Å, 2 Bi at 3.08–3.21 Å, 2 Co at 3.09–3.20 Å
Mg ×4 at 0.5000 0.2532 0.5822; neighbours 12 Mg at 3.08–3.22 Å
Mg ×8 at 0.2395 0.2388 0.4152; neighbours 1 Co at 3.01 Å, 10 Mg at 3.03–3.32 Å, 1 Bi at 3.08 Å
Mg ×4 at 0.2391 0.5000 0.6710; neighbours 1 Co at 2.98 Å, 11 Mg at 3.04–3.24 Å
Mg ×4 at 0.2565 0.0000 0.6638; neighbours 11 Mg at 3.08–3.20 Å, 1 Bi at 3.17 Å
Co ×2 at 0.0000 0.5000 0.8311; neighbours 10 Mg at 2.98–3.20 Å, 2 Bi at 3.17 Å
Bi ×2 at 0.0000 0.0000 0.8306; neighbours 10 Mg at 3.08–3.21 Å, 2 Co at 3.17 Å
Volume 349.7 Å³ per formula unit, formation energy 16 kcal/mol